## Relaxed crystal structures (computed, ±0.05 eV/atom)

LaTl3
Space group Pm-3m (No. 221), 4 atoms in the conventional cell
Cell: a = 4.767 Å
La ×1; neighbours 12 Tl at 3.37 Å, 6 La at 4.77 Å
Tl ×3; neighbours 4 La at 3.37 Å, 8 Tl at 3.37 Å
Volume 108.4 Å³ per formula unit, formation energy -0.508 eV/atom
Same arrangement of atoms: LuPt3, NpAl3, SmPt3, MoCo3

---

Y4W13Si2Sb2O28
Space group P1 (No. 1), 49 atoms in the conventional cell
Cell: a = 6.274 Å, b = 8.347 Å, c = 12.819 Å, α = 85.48 °, β = 79.18 °, γ = 80.09 °
Y ×1; neighbours 7 O at 2.24–2.63 Å, 1 Sb at 3.13 Å
Y ×1; neighbours 6 O at 2.26–2.41 Å, 1 Sb at 3.30 Å
Y ×1; neighbours 6 O at 2.16–2.42 Å, 1 Sb at 3.13 Å
Y ×1; neighbours 6 O at 2.26–2.73 Å, 1 Sb at 3.09 Å
Si ×1; neighbours 4 O at 1.58–1.67 Å
Si ×1; neighbours 4 O at 1.60–1.66 Å
Sb ×1; neighbours 5 W at 2.67–3.73 Å, 2 Y at 3.13–3.30 Å
Sb ×1; neighbours 5 W at 2.63–3.57 Å, 2 Y at 3.09–3.13 Å
W ×1; neighbours 5 O at 1.92–2.76 Å, 1 W at 2.36 Å
W ×1; neighbours 4 O at 2.00–2.79 Å, 2 W at 2.43–2.66 Å, 1 Sb at 3.73 Å
W ×1; neighbours 5 O at 1.95–2.65 Å, 1 W at 2.37 Å, 1 Sb at 3.55 Å
W ×1; neighbours 4 O at 1.89–2.13 Å, 1 W at 2.43 Å
W ×1; neighbours 4 O at 1.98–2.67 Å, 2 W at 2.36–2.58 Å
W ×1; neighbours 4 O at 1.93–2.11 Å, 2 W at 2.60–2.83 Å, 1 Sb at 2.67 Å
W ×1; neighbours 3 O at 1.90–2.20 Å, 2 W at 2.50–2.66 Å, 1 Sb at 2.90 Å
W ×1; neighbours 6 O at 1.87–2.18 Å, 1 W at 2.84 Å, 1 Sb at 3.57 Å
W ×1; neighbours 5 O at 1.92–2.15 Å, 2 W at 2.60–2.85 Å, 1 Sb at 2.78 Å
W ×1; neighbours 2 O at 1.89–2.05 Å, 2 W at 2.37–2.58 Å, 1 Sb at 2.96 Å
W ×1; neighbours 3 O at 1.93–2.03 Å, 3 W at 2.50–2.85 Å, 1 Sb at 3.12 Å
W ×1; neighbours 5 O at 1.92–2.85 Å, 1 Sb at 2.63 Å, 2 W at 2.68–2.84 Å
W ×1; neighbours 5 O at 1.86–2.20 Å, 1 W at 2.68 Å, 1 Sb at 2.75 Å
O ×1; neighbours 2 W at 2.00–2.03 Å, 1 Y at 2.41 Å
O ×1; neighbours 1 W at 2.03 Å, 3 Y at 2.31–2.37 Å
O ×1; neighbours 1 Si at 1.60 Å, 1 W at 2.10 Å
O ×1; neighbours 1 Si at 1.67 Å, 3 W at 2.10–2.85 Å
O ×1; neighbours 1 W at 2.11 Å, 3 Y at 2.24–2.35 Å
O ×1; neighbours 3 W at 1.98–2.76 Å, 1 Y at 2.29 Å
O ×1; neighbours 1 W at 1.93 Å, 2 Y at 2.16–2.29 Å
O ×1; neighbours 1 W at 1.89 Å, 2 Y at 2.24–2.73 Å
O ×1; neighbours 1 Si at 1.66 Å, 2 W at 1.95–2.67 Å
O ×1; neighbours 3 W at 1.90–2.18 Å
O ×1; neighbours 1 Si at 1.58 Å, 2 W at 1.93–2.79 Å
O ×1; neighbours 2 W at 1.89–1.95 Å, 1 Y at 2.43 Å
O ×1; neighbours 2 W at 2.01–2.20 Å, 2 Y at 2.37–2.41 Å
O ×1; neighbours 2 W at 1.87–2.05 Å
O ×1; neighbours 1 Si at 1.60 Å, 1 W at 1.92 Å
O ×1; neighbours 1 Si at 1.64 Å, 2 W at 2.20–2.36 Å
O ×1; neighbours 3 W at 1.92–2.14 Å
O ×1; neighbours 2 W at 1.88 Å
O ×1; neighbours 1 W at 1.86 Å, 2 Y at 2.26–2.31 Å
O ×1; neighbours 3 W at 2.01–2.13 Å
O ×1; neighbours 3 W at 1.92–2.10 Å
O ×1; neighbours 1 Si at 1.67 Å, 2 W at 2.05–2.33 Å
O ×1; neighbours 3 W at 1.95–2.11 Å
O ×1; neighbours 1 W at 1.99 Å, 3 Y at 2.29–2.42 Å
O ×1; neighbours 1 Si at 1.60 Å, 1 W at 1.99 Å
O ×1; neighbours 3 W at 1.97–2.11 Å, 1 Y at 2.63 Å
O ×1; neighbours 3 W at 1.95–2.65 Å, 1 Y at 2.31 Å
O ×1; neighbours 1 W at 1.93 Å, 3 Y at 2.26–2.36 Å
Volume 648.8 Å³ per formula unit, formation energy -1.920 eV/atom

---

Ba2FeNbO6
Space group Fm-3m (No. 225), 40 atoms in the conventional cell
Cell: a = 8.066 Å
Ba ×8; neighbours 12 O at 2.85 Å
Nb ×4; neighbours 6 O at 1.99 Å
Fe ×4; neighbours 6 O at 2.04 Å
O ×24; neighbours 1 Nb at 1.99 Å, 1 Fe at 2.04 Å, 4 Ba at 2.85 Å
Volume 131.2 Å³ per formula unit, formation energy -2.913 eV/atom
Same arrangement of atoms: K2AgBiF6, Rb2TlInBr6, K2LiNdI6, Rb2NaErF6

---

Ag7Sb9O25
Space group R3 (No. 146), 123 atoms in the conventional cell
Cell: a = 7.214 Å, c = 35.456 Å
Ag ×9; neighbours 6 O at 2.35–2.69 Å
Ag ×3; neighbours 6 O at 2.55 Å
Ag ×9; neighbours 5 O at 2.36–2.66 Å
Sb ×3; neighbours 3 O at 1.97 Å
Sb ×9; neighbours 6 O at 1.95–1.97 Å
Sb ×9; neighbours 6 O at 1.94–2.14 Å
Sb ×3; neighbours 6 O at 1.96–1.98 Å
Sb ×3; neighbours 6 O at 1.96 Å
O ×9; neighbours 2 Sb at 1.94–1.98 Å, 2 Ag at 2.59–2.69 Å
O ×9; neighbours 2 Sb at 1.97–1.99 Å, 1 Ag at 2.35 Å
O ×9; neighbours 2 Sb at 1.96 Å, 2 Ag at 2.46–2.52 Å
O ×9; neighbours 2 Sb at 1.95 Å, 2 Ag at 2.51–2.55 Å
O ×9; neighbours 2 Sb at 1.96 Å, 2 Ag at 2.36–2.66 Å
O ×9; neighbours 2 Sb at 1.95 Å, 2 Ag at 2.52–2.55 Å
O ×9; neighbours 2 Sb at 1.96–2.01 Å, 1 Ag at 2.51 Å
O ×9; neighbours 2 Sb at 1.95 Å, 1 Ag at 2.40 Å
O ×3; neighbours 3 Sb at 2.14 Å
Volume 532.7 Å³ per formula unit, formation energy -1.244 eV/atom